Reaction energies between solids at 0 K (computed, from a machine-learned potential)

YI3 + LaBr3 -> YBr3 + LaI3   0.09 ± 0.06 eV
4 AgF + ZrCl4 -> 4 AgCl + ZrF4   -6.47 ± 0.09 eV
3 K2O + 2 ScCl3 -> 6 KCl + Sc2O3   -16.50 ± 0.3 eV
3 BeCl2 + Lu2S3 -> 3 BeS + 2 LuCl3   -0.51 ± 0.3 eV